Mixtures of solids and their lowest-energy products at 0 K (computed)

SnI4 + 2 Mn = Sn + 2 MnI2   -3.28 ± 0.14 eV
Li2O + Ni: no products of lower energy found
5 As2Se3 + 9 Rb2Se = 4 As + 6 Rb3AsSe4   -10.06 ± 1.5 eV
CCl3 + TcCl4: no products of lower energy found
PdO + Mn = Pd + MnO   -2.91 ± 0.06 eV
NaBr + Li: no products of lower energy found
3 NiI2 + 2 Ac = 3 Ni + 2 AcI3   -10.24 ± 0.2 eV
MgS + Co: no products of lower energy found

Rh2Se3 + Gd2Se3: no products of lower energy found
Tm2S3 + Zn: no products of lower energy found
RuBr3 + PBr5: no products of lower energy found
2 Re2O7 + 2 PbO2 -> O2 + 2 PbRe2O8   -2.14 ± 0.5 eV
5 CuSe + 2 SnSe2 -> 2 Se + Cu5Sn2Se7   -0.59 ± 0.6 eV
UF6 + SbF5: no products of lower energy found
RbCl + Mg: no products of lower energy found
Pm2S3 + In2S3: no products of lower energy found

PtF4 + 2 Mg ⟶ Pt + 2 MgF2
Formation energies (eV): PtF4 -6.267; Mg 0.000; Pt 0.000; MgF2 -11.684.
ΔE = 1×(0.000) + 2×(-11.684) − 1×(-6.267) − 2×(0.000) ≈ -17.10 ± 0.14 eV

Np2S5 + ZnS: no products of lower energy found

MnSe + PtSe2: no products of lower energy found

PBr5 + TcBr4: no products of lower energy found

4 CCl3 + 3 Os ⟶ 4 C + 3 OsCl4
Formation energies (eV): CCl3 -1.145; Os 0.000; C 0.000; OsCl4 -2.494.
ΔE = 4×(0.000) + 3×(-2.494) − 4×(-1.145) − 3×(0.000) ≈ -2.90 ± 0.4 eV

4 BCl3 + 3 Th ⟶ 4 B + 3 ThCl4
Formation energies (eV): BCl3 -4.609; Th 0.000; B 0.000; ThCl4 -12.452.
ΔE = 4×(0.000) + 3×(-12.452) − 4×(-4.609) − 3×(0.000) ≈ -18.92 ± 0.4 eV

CsBr + FeBr3 ⟶ CsFeBr4
Formation energies (eV): CsBr -4.15; FeBr3 -2.62; CsFeBr4 -7.22.
ΔE = 1×(-7.22) − 1×(-4.15) − 1×(-2.62) = -0.45 ± 0.04 eV

Ce2Te3 + U: no products of lower energy found

Hg2Br2 + AgBr: no products of lower energy found

CuTe + Zn ⟶ Cu + ZnTe
Formation energies (eV): CuTe -0.26; Zn 0.00; Cu 0.00; ZnTe -1.21.
ΔE = 1×(0.00) + 1×(-1.21) − 1×(-0.26) − 1×(0.00) = -0.95 ± 0.12 eV

Pr2Se3 + Dy2Se3: no products of lower energy found
SrF2 + HoF3: no products of lower energy found
TbCl3 + Pb: no products of lower energy found
ZrF4 + 2 Ba = Zr + 2 BaF2   -5.28 ± 0.14 eV
3 PdTe2 + 5 Bi = Bi2Te3 + 3 PdBiTe   -0.95 ± 0.5 eV
IrTe2 + 2 PtTe = Ir + 2 PtTe2   -0.16 ± 0.3 eV
3 PbI2 + 2 Dy = 3 Pb + 2 DyI3   -6.67 ± 0.2 eV
3 Nb2O5 + 10 Pr = 6 Nb + 5 Pr2O3   -33.51 ± 0.6 eV

LuBr3 + CeBr3: no products of lower energy found

Al2S3 + 2 Er → 2 Al + Er2S3
Formation energies (kcal/mol): Al2S3 -152.5; Er 0.0; Al 0.0; Er2S3 -276.2.
ΔE = 2×(0.0) + 1×(-276.2) − 1×(-152.5) − 2×(0.0) ≈ -124 ± 6 kcal/mol

BeI2 + Nb: no products of lower energy found

RbCl + BiCl3: no products of lower energy found

PI3 + CeI3: no products of lower energy found

3 SiSe2 + 4 Al → 3 Si + 2 Al2Se3
Formation energies (kcal/mol): SiSe2 -36.2; Al 0.0; Si 0.0; Al2Se3 -121.5.
ΔE = 3×(0.0) + 2×(-121.5) − 3×(-36.2) − 4×(0.0) ≈ -134 ± 11 kcal/mol

In2Te3 + 2 Nd → 2 In + Nd2Te3
Formation energies (kcal/mol): In2Te3 -45.4; Nd 0.0; In 0.0; Nd2Te3 -198.7.
ΔE = 2×(0.0) + 1×(-198.7) − 1×(-45.4) − 2×(0.0) ≈ -153 ± 6 kcal/mol

As2Te3 + 3 PuTe2 → 2 As + 3 PuTe3
Formation energies (kcal/mol): As2Te3 -0.9; PuTe2 -88.7; As 0.0; PuTe3 -92.3.
ΔE = 2×(0.0) + 3×(-92.3) − 1×(-0.9) − 3×(-88.7) ≈ -10 ± 12 kcal/mol

GaI3 + CaI2: no products of lower energy found

Tb2Te3 + 6 Li → 2 Tb + 3 Li2Te
Formation energies (kcal/mol): Tb2Te3 -188; Li 0; Tb 0; Li2Te -83.
ΔE = 2×(0) + 3×(-83) − 1×(-188) − 6×(0) = -61 ± 10 kcal/mol

MnSe + Ag2Se: no products of lower energy found

4 NbI5 + 5 Th → 4 Nb + 5 ThI4
Formation energies (eV): NbI5 -2.869; Th 0.000; Nb 0.000; ThI4 -6.943.
ΔE = 4×(0.000) + 5×(-6.943) − 4×(-2.869) − 5×(0.000) ≈ -23.24 ± 0.6 eV

6 P2S5 + 20 Ir → Ir3S8 + 5 IrS2 + 12 IrPS
Formation energies (eV): P2S5 -1.402; Ir 0.000; Ir3S8 -4.479; IrS2 -1.378; IrPS -2.480.
ΔE = 1×(-4.479) + 5×(-1.378) + 12×(-2.480) − 6×(-1.402) − 20×(0.000) ≈ -32.72 ± 1.4 eV

Sm2S3 + Gd → SmS + SmGdS2
Formation energies (eV): Sm2S3 -11.94; Gd 0.00; SmS -4.81; SmGdS2 -9.43.
ΔE = 1×(-4.81) + 1×(-9.43) − 1×(-11.94) − 1×(0.00) = -2.30 ± 0.2 eV

3 IrTe2 + 4 Gd → 3 Ir + 2 Gd2Te3
Formation energies (eV): IrTe2 -0.978; Gd 0.000; Ir 0.000; Gd2Te3 -8.194.
ΔE = 3×(0.000) + 2×(-8.194) − 3×(-0.978) − 4×(0.000) ≈ -13.45 ± 0.5 eV

RuS2 + Tb2S3: no products of lower energy found

Cr2O3 + 2 V → 2 Cr + V2O3
Formation energies (eV): Cr2O3 -11.748; V 0.000; Cr 0.000; V2O3 -12.794.
ΔE = 2×(0.000) + 1×(-12.794) − 1×(-11.748) − 2×(0.000) ≈ -1.05 ± 0.14 eV

PmCl3 + NdCl3: no products of lower energy found